Crystal structure (calculated, ±0.03 eV per atom)

### FePO4
Space group P2_1/c (No. 14), 24 atoms in the conventional cell
Cell: a = 5.275 Å, b = 9.025 Å, c = 7.477 Å, β = 109.72 °
Fe ×4 at 0.2718 0.0092 0.2835
P ×4 at 0.7063 0.8605 0.2750
O ×4 at 0.6806 0.9463 0.4495
O ×4 at 0.5752 0.3882 0.3688
O ×4 at 0.7570 0.6972 0.3225
O ×4 at 0.0698 0.4253 0.2844
Volume 83.8 Å³ per formula unit, formation energy -12.74 eV per formula unit